## Relaxed crystal structures (computed, ±3 kJ/mol per atom)

### K2LaCl5
Space group Pnma (No. 62), 32 atoms in the conventional cell
Cell: a = 12.595 Å, b = 8.772 Å, c = 7.929 Å
K ×8 at 0.8278 0.4949 0.9531
La ×4 at 0.9929 0.2500 0.4207
Cl ×4 at 0.5059 0.7500 0.5650
Cl ×4 at 0.7106 0.2500 0.1729
Cl ×4 at 0.8175 0.2500 0.6375
Cl ×8 at 0.9177 0.5448 0.3330
Volume 219.0 Å³ per formula unit, formation energy -1971 kJ/mol

### K2LiLaCl6
Space group Fm-3m (No. 225), 40 atoms in the conventional cell
Cell: a = 10.448 Å
K ×8 at 0.2500 0.2500 0.7500
Li ×4 at 0.0000 0.0000 0.5000
La ×4 at 0.5000 0.0000 0.5000
Cl ×24 at 0.7616 0.0000 0.5000
Volume 285.1 Å³ per formula unit, formation energy -2275 kJ/mol
Same arrangement of atoms: K2LiBiF6, K2CuBiI6, K2NaYF6, CaY2SnO6

### K2NaLaCl6
Space group Fm-3m (No. 225), 40 atoms in the conventional cell
Cell: a = 10.789 Å
K ×8 at 0.2500 0.7500 0.2500
Na ×4 at 0.5000 0.0000 0.0000
La ×4 at 0.0000 0.0000 0.0000
Cl ×24 at 0.7537 0.5000 0.0000
Volume 313.9 Å³ per formula unit, formation energy -2264 kJ/mol
Same arrangement of atoms: Cs2AgMoF6, K2HgScCl6, Ba2CaOsO6, Cs2LiTmCl6